Crystal structures (calculated, from a machine-learned potential, ±0.05 eV per atom)

### HfNiSn
Space group F-43m (No. 216), 12 atoms in the conventional cell
Cell: a = 6.051 Å
Hf ×4 at 0.7500 0.7500 0.2500; neighbours 4 Ni at 2.62 Å, 6 Sn at 3.03 Å, 12 Hf at 4.28 Å
Ni ×4 at 0.0000 0.0000 0.0000; neighbours 4 Sn at 2.62 Å, 4 Hf at 2.62 Å
Sn ×4 at 0.2500 0.2500 0.7500; neighbours 4 Ni at 2.62 Å, 6 Hf at 3.03 Å
Volume 55.4 Å³ per formula unit, formation energy -2.22 eV per formula unit

### Ag2NBrO3
Space group Pnma (No. 62), 28 atoms in the conventional cell
Cell: a = 6.732 Å, b = 5.068 Å, c = 12.729 Å
Ag ×4 at 0.8562 0.2500 0.2444; neighbours 4 O at 2.60–2.71 Å, 2 Br at 2.65–2.67 Å
Ag ×4 at 0.2434 0.2500 0.5333; neighbours 4 O at 2.64–2.67 Å, 3 Br at 2.79–2.95 Å
Br ×4 at 0.3835 0.7500 0.5882; neighbours 5 Ag at 2.65–2.95 Å
N ×4 at 0.3499 0.2500 0.8504; neighbours 3 O at 1.25 Å
O ×4 at 0.7056 0.2500 0.7110; neighbours 1 N at 1.25 Å, 2 Ag at 2.60 Å
O ×8 at 0.9237 0.4637 0.6186; neighbours 1 N at 1.26 Å, 3 Ag at 2.64–2.71 Å
Volume 108.6 Å³ per formula unit, formation energy -2.39 eV per formula unit

### LiCrP3O9
Space group P2_12_12_1 (No. 19), 56 atoms in the conventional cell
Cell: a = 8.298 Å, b = 8.450 Å, c = 9.065 Å
Li ×4 at 0.1569 0.1184 0.8863; neighbours 6 O at 2.00–2.37 Å
Cr ×4 at 0.1308 0.8531 0.6585; neighbours 6 O at 2.03–2.39 Å
P ×4 at 0.0284 0.3222 0.1861; neighbours 4 O at 1.48–1.60 Å
P ×4 at 0.1837 0.4781 0.6910; neighbours 4 O at 1.49–1.59 Å
P ×4 at 0.2021 0.8113 0.0696; neighbours 4 O at 1.47–1.60 Å
O ×4 at 0.0401 0.7709 0.1580; neighbours 2 P at 1.58–1.60 Å
O ×4 at 0.0875 0.6140 0.6343; neighbours 1 P at 1.49 Å, 1 Li at 2.04 Å, 1 Cr at 2.06 Å
O ×4 at 0.1037 0.8802 0.4085; neighbours 1 P at 1.48 Å, 1 Li at 2.00 Å, 1 Cr at 2.29 Å
O ×4 at 0.1151 0.3851 0.8158; neighbours 1 P at 1.49 Å, 1 Cr at 2.07 Å, 1 Li at 2.37 Å
O ×4 at 0.1315 0.1930 0.1246; neighbours 1 P at 1.49 Å, 1 Cr at 2.03 Å, 1 Li at 2.26 Å
O ×4 at 0.1430 0.4633 0.2394; neighbours 2 P at 1.58–1.60 Å
O ×4 at 0.1596 0.8681 0.9209; neighbours 1 P at 1.47 Å, 1 Li at 2.14 Å, 1 Cr at 2.39 Å
O ×4 at 0.1890 0.0906 0.6639; neighbours 1 P at 1.49 Å, 1 Li at 2.05 Å, 1 Cr at 2.06 Å
O ×4 at 0.2230 0.3629 0.5568; neighbours 2 P at 1.59 Å
Volume 158.9 Å³ per formula unit, formation energy -34.39 eV per formula unit

### LiTmSiO4
Space group Pnma (No. 62), 28 atoms in the conventional cell
Cell: a = 10.713 Å, b = 6.257 Å, c = 4.874 Å
Li ×4 at 0.0000 0.0000 0.0000; neighbours 6 O at 2.15–2.26 Å
Tm ×4 at 0.7226 0.7500 0.9713; neighbours 6 O at 2.19–2.29 Å
Si ×4 at 0.9136 0.7500 0.4111; neighbours 4 O at 1.60–1.65 Å
O ×8 at 0.3390 0.5469 0.2318; neighbours 1 Si at 1.65 Å, 1 Li at 2.18 Å, 2 Tm at 2.21–2.29 Å
O ×4 at 0.0955 0.2500 0.2605; neighbours 1 Si at 1.60 Å, 1 Tm at 2.25 Å, 2 Li at 2.26 Å
O ×4 at 0.9477 0.2500 0.7187; neighbours 1 Si at 1.62 Å, 2 Li at 2.15 Å, 1 Tm at 2.19 Å
Volume 81.7 Å³ per formula unit, formation energy -23.62 eV per formula unit

### BaH2SiP4O14
Space group P-1 (No. 2), 22 atoms in the conventional cell
Cell: a = 4.594 Å, b = 6.563 Å, c = 8.928 Å, α = 75.37 °, β = 85.44 °, γ = 75.97 °
Ba ×1 at 0.0000 0.0000 0.0000; neighbours 10 O at 2.67–3.21 Å
Si ×1 at 0.0000 0.0000 0.5000; neighbours 6 O at 1.74–1.77 Å
P ×2 at 0.4135 0.1709 0.6649; neighbours 4 O at 1.49–1.60 Å
P ×2 at 0.0947 0.5631 0.7385; neighbours 4 O at 1.49–1.58 Å
H ×2 at 0.5364 0.5451 0.8335; neighbours 1 O at 1.00 Å
O ×2 at 0.5126 0.0935 0.8287; neighbours 1 P at 1.49 Å, 2 Ba at 2.67–2.81 Å
O ×2 at 0.1470 0.0769 0.6487; neighbours 1 P at 1.53 Å, 1 Si at 1.77 Å, 1 Ba at 3.09 Å
O ×2 at 0.3547 0.8514 0.4629; neighbours 1 P at 1.51 Å, 1 Si at 1.74 Å
O ×2 at 0.2903 0.4284 0.6266; neighbours 2 P at 1.58–1.60 Å
O ×2 at 0.0768 0.2273 0.3630; neighbours 1 P at 1.51 Å, 1 Si at 1.76 Å
O ×2 at 0.1104 0.5626 0.1634; neighbours 1 P at 1.49 Å, 1 Ba at 2.82 Å
O ×2 at 0.3183 0.6192 0.8349; neighbours 1 H at 1.00 Å, 1 P at 1.55 Å, 1 Ba at 3.21 Å
Volume 252.6 Å³ per formula unit, formation energy -56.17 eV per formula unit

### Mg3Si4
Space group Pm (No. 6), 14 atoms in the conventional cell
Cell: a = 8.071 Å, b = 4.230 Å, c = 8.186 Å, β = 112.07 °
Mg ×1 at 0.1070 0.5000 0.4569; neighbours 6 Si at 2.66–3.00 Å, 6 Mg at 3.18–3.36 Å
Mg ×1 at 0.0567 0.0000 0.1481; neighbours 4 Si at 2.70–2.85 Å, 8 Mg at 3.12–3.42 Å
Mg ×1 at 0.4424 0.0000 0.1229; neighbours 6 Si at 2.59–2.90 Å, 6 Mg at 3.11–3.42 Å
Mg ×1 at 0.7534 0.5000 0.0724; neighbours 6 Si at 2.79–2.99 Å, 5 Mg at 3.12–3.42 Å
Mg ×1 at 0.4224 0.0000 0.4954; neighbours 7 Si at 2.82–3.05 Å, 4 Mg at 3.11–3.24 Å
Mg ×1 at 0.1274 0.5000 0.8529; neighbours 7 Si at 2.74–3.15 Å, 5 Mg at 3.18–3.42 Å
Si ×1 at 0.6342 0.5000 0.3567; neighbours 4 Si at 2.36–2.65 Å, 3 Mg at 2.83–2.88 Å
Si ×1 at 0.8223 0.0000 0.3352; neighbours 3 Si at 2.36–2.65 Å, 6 Mg at 2.85–3.00 Å
Si ×1 at 0.4401 0.5000 0.7290; neighbours 3 Si at 2.41 Å, 5 Mg at 2.77–3.05 Å
Si ×1 at 0.5580 0.0000 0.8671; neighbours 3 Si at 2.42–2.53 Å, 4 Mg at 2.59–2.82 Å
Si ×1 at 0.2957 0.5000 0.2259; neighbours 1 Si at 2.53 Å, 8 Mg at 2.71–2.95 Å
Si ×1 at 0.7081 0.5000 0.6643; neighbours 4 Si at 2.36–2.45 Å, 3 Mg at 3.05–3.15 Å
Si ×1 at 0.0443 0.0000 0.6229; neighbours 2 Si at 2.36–2.58 Å, 4 Mg at 2.66–2.74 Å
Si ×1 at 0.8415 0.0000 0.8034; neighbours 4 Si at 2.45–2.58 Å, 3 Mg at 2.70–3.04 Å
Volume 129.5 Å³ per formula unit, formation energy 1.04 eV per formula unit

### Li2Co3Mn3O12
Space group P-1 (No. 2), 20 atoms in the conventional cell
Cell: a = 5.594 Å, b = 5.782 Å, c = 6.589 Å, α = 73.45 °, β = 75.56 °, γ = 86.98 °
Li ×2 at 0.7981 0.3053 0.6902; neighbours 6 O at 2.03–2.45 Å
Mn ×1 at 0.0000 0.5000 0.0000; neighbours 6 O at 1.88–1.91 Å, 2 Mn at 2.82 Å
Mn ×2 at 0.6685 0.1602 0.3280; neighbours 6 O at 1.89–1.92 Å, 1 Mn at 2.82 Å
Co ×1 at 0.5000 0.5000 0.0000; neighbours 6 O at 1.86–1.89 Å
Co ×2 at 0.1679 0.1659 0.3323; neighbours 6 O at 1.88–1.90 Å
O ×2 at 0.7564 0.2741 0.0159; neighbours 1 Co at 1.89 Å, 2 Mn at 1.90 Å, 1 Li at 2.06 Å
O ×2 at 0.2569 0.2775 0.0262; neighbours 2 Co at 1.86 Å, 1 Mn at 1.88 Å
O ×2 at 0.9107 0.3914 0.3115; neighbours 1 Co at 1.89 Å, 2 Mn at 1.91 Å, 2 Li at 2.33–2.45 Å
O ×2 at 0.5827 0.0668 0.6374; neighbours 1 Co at 1.89 Å, 2 Mn at 1.89 Å, 1 Li at 2.03 Å
O ×2 at 0.4139 0.3918 0.3067; neighbours 2 Co at 1.88 Å, 1 Mn at 1.91 Å, 1 Li at 2.06 Å
O ×2 at 0.0753 0.0630 0.6424; neighbours 1 Mn at 1.89 Å, 2 Co at 1.89 Å, 1 Li at 2.06 Å
Volume 197.8 Å³ per formula unit, formation energy -33.22 eV per formula unit

### LiNiBO3
Space group P2_1/c (No. 14), 24 atoms in the conventional cell
Cell: a = 5.604 Å, b = 7.294 Å, c = 7.586 Å, β = 130.91 °
Li ×4 at 0.9540 0.1265 0.8700; neighbours 4 O at 1.88–2.05 Å
Ni ×4 at 0.6593 0.9731 0.3963; neighbours 5 O at 1.99–2.07 Å
B ×4 at 0.7185 0.3464 0.5905; neighbours 3 O at 1.36–1.40 Å
O ×4 at 0.2920 0.9613 0.0559; neighbours 1 B at 1.36 Å, 2 Li at 1.88–1.91 Å, 1 Ni at 1.99 Å
O ×4 at 0.5748 0.1767 0.5248; neighbours 1 B at 1.38 Å, 2 Ni at 2.00–2.07 Å, 1 Li at 2.05 Å
O ×4 at 0.9089 0.3907 0.8266; neighbours 1 B at 1.40 Å, 1 Li at 1.94 Å, 2 Ni at 1.99–2.05 Å
Volume 58.6 Å³ per formula unit, formation energy -12.64 eV per formula unit